Crystal structures (calculated, ±0.03 eV per atom)

### Na6Cu2C4PO16
Space group C2/c (No. 15), 116 atoms in the conventional cell
Cell: a = 13.380 Å, b = 13.632 Å, c = 9.744 Å, β = 132.02 °
Na ×8 at 0.7725 0.8753 0.2416; neighbours 6 O at 2.33–2.58 Å
Na ×8 at 0.2209 0.8682 0.6703; neighbours 6 O at 2.33–2.63 Å
Na ×4 at 0.0000 0.0988 0.2500; neighbours 6 O at 2.29–2.44 Å
Na ×4 at 0.0000 0.6551 0.2500; neighbours 6 O at 2.32–2.41 Å
Cu ×4 at 0.0000 0.5000 0.0000; neighbours 6 O at 1.98–2.38 Å
Cu ×4 at 0.2500 0.7500 0.0000; neighbours 6 O at 1.97–2.40 Å
P ×4 at 0.0000 0.1337 0.7500; neighbours 4 O at 1.51–1.56 Å
C ×8 at 0.9918 0.2834 0.0498; neighbours 3 O at 1.26–1.30 Å
C ×8 at 0.1893 0.4638 0.4513; neighbours 3 O at 1.26–1.30 Å
O ×8 at 0.0010 0.0551 0.6343; neighbours 1 P at 1.56 Å, 3 Na at 2.39–2.63 Å
O ×8 at 0.3731 0.6942 0.6331; neighbours 1 P at 1.51 Å, 3 Na at 2.39–2.46 Å
O ×8 at 0.0393 0.3578 0.0259; neighbours 1 C at 1.30 Å, 1 Cu at 1.98 Å, 2 Na at 2.33–2.37 Å
O ×8 at 0.8630 0.2716 0.9392; neighbours 1 C at 1.29 Å, 1 Cu at 1.98 Å, 2 Na at 2.35–2.46 Å
O ×8 at 0.8251 0.4738 0.9311; neighbours 1 C at 1.29 Å, 1 Cu at 1.99 Å, 2 Na at 2.39–2.41 Å
O ×8 at 0.0724 0.2214 0.1744; neighbours 1 C at 1.26 Å, 2 Na at 2.29–2.36 Å, 1 Cu at 2.40 Å
O ×8 at 0.1400 0.5252 0.3231; neighbours 1 C at 1.26 Å, 2 Na at 2.32 Å, 1 Cu at 2.38 Å
O ×8 at 0.2615 0.3914 0.4711; neighbours 1 C at 1.30 Å, 1 Cu at 1.97 Å, 2 Na at 2.35–2.44 Å
Volume 330.1 Å³ per formula unit, formation energy -51.34 eV per formula unit

### Na4CaSn3Si3S3O24
Space group P1 (No. 1), 114 atoms in the conventional cell
Cell: a = 8.797 Å, b = 8.843 Å, c = 22.431 Å, α = 89.79 °, β = 89.25 °, γ = 60.18 °
Na: neighbours 5 to 7 O at 2.17–3.04 Å
Ca: neighbours 6 O at 2.17–2.47 Å
Si: neighbours 4 O at 1.56–1.68 Å
Sn: neighbours 6 O at 1.90–2.30 Å
S: neighbours 4 O at 1.44–1.50 Å
O: neighbours 0 to 1 Si at 1.56–1.68 Å, 0 to 1 Ca at 2.17–2.47 Å, 0 to 3 Na at 2.17–3.04 Å, 0 to 1 S at 1.44–1.50 Å, 0 to 1 Sn at 1.90–2.30 Å
Volume 504.6 Å³ per formula unit, formation energy -84.02 eV per formula unit